Relaxed crystal structure (calculated, from a machine-learned potential, ±0.03 eV/atom)

### KMg6BO7
Space group Cm (No. 8), 30 atoms in the conventional cell
Cell: a = 7.302 Å, b = 7.531 Å, c = 6.764 Å, β = 90.69 °
K ×2 at 0.5371 0.5000 0.0154; neighbours 5 O at 2.49–2.71 Å
Mg ×2 at 0.9416 0.5000 0.0064; neighbours 4 O at 1.96–1.99 Å
Mg ×2 at 0.9167 0.5000 0.5061; neighbours 4 O at 1.93–2.01 Å
Mg ×4 at 0.2495 0.3116 0.2718; neighbours 3 O at 1.95–1.99 Å
Mg ×4 at 0.2482 0.3133 0.7412; neighbours 4 O at 1.95–2.04 Å
B ×2 at 0.5536 0.5000 0.4945; neighbours 3 O at 1.43–1.59 Å
O ×2 at 0.4360 0.5000 0.6625; neighbours 1 B at 1.43 Å, 2 Mg at 2.04 Å, 1 K at 2.49 Å
O ×2 at 0.0633 0.5000 0.2685; neighbours 4 Mg at 1.94–1.97 Å
O ×2 at 0.0588 0.5000 0.7478; neighbours 4 Mg at 1.93–1.97 Å
O ×4 at 0.7987 0.7243 0.0069; neighbours 3 Mg at 1.95–1.99 Å, 2 K at 2.55–2.71 Å
O ×4 at 0.6963 0.6599 0.5045; neighbours 1 B at 1.59 Å, 3 Mg at 1.99–2.01 Å
Volume 186.0 Å³ per formula unit, formation energy −2.457 eV/atom